Polymorphs of NdAlO3 (computed, from a machine-learned potential, ±0.8 kcal/mol)

A) Pm-3m, 51.5 Å³ per formula unit, energy above the lowest 2.2 kcal/mol
   Nd: 12 O at 2.63 Å
   Al: 6 O at 1.86 Å
   O: 2 Al at 1.86 Å, 4 Nd at 2.63 Å
B) R-3c, 52.0 Å³ per formula unit, energy above the lowest 0.0 kcal/mol
   Nd: 12 O at 2.39–2.91 Å
   Al: 6 O at 1.88 Å
   O: 2 Al at 1.88 Å, 4 Nd at 2.39–2.91 Å


Polymorphs of NdAlSi (±7 meV/atom)

1) I4_1md, 63.6 Å³ per formula unit, relative energy 0 meV/atom
   Nd: 6 Al at 3.19 Å, 6 Si at 3.20 Å, 8 Nd at 4.18 Å
   Al: 3 Si at 2.40–2.42 Å, 6 Nd at 3.19 Å
   Si: 3 Al at 2.40–2.42 Å, 6 Nd at 3.20 Å
2) P-6m2, 63.4 Å³ per formula unit, relative energy 13 meV/atom
   Nd: 6 Al at 3.19 Å, 6 Si at 3.19 Å, 8 Nd at 4.16–4.19 Å
   Al: 3 Si at 2.42 Å, 6 Nd at 3.19 Å
   Si: 3 Al at 2.42 Å, 6 Nd at 3.19 Å


Polymorphs of NdAsO4 (±4 kJ/mol)

A) P2_1/c, 78.0 Å³ per formula unit, energy above the lowest 7.4 kJ/mol
   Nd: 10 O at 2.41–3.34 Å
   As: 4 O at 1.67 Å
   O: 1 As at 1.67 Å, 2 Nd at 2.43–2.49 Å
   O: 1 As at 1.68 Å, 2 Nd at 2.44–2.51 Å
   O: 1 As at 1.68 Å, 3 Nd at 2.41–3.34 Å
   O: 1 As at 1.69 Å, 3 Nd at 2.48–2.92 Å
B) I4_1/amd, 84.0 Å³ per formula unit, energy above the lowest 7.4 kJ/mol
   Nd: 8 O at 2.38–2.49 Å
   As: 4 O at 1.68 Å
   O: 1 As at 1.68 Å, 2 Nd at 2.38–2.49 Å
C) I4_1/a, 74.5 Å³ per formula unit, energy above the lowest 0.0 kJ/mol
   Nd: 8 O at 2.43–2.47 Å
   As: 4 O at 1.69 Å
   O: 1 As at 1.69 Å, 2 Nd at 2.43–2.47 Å


Polymorphs of NdAu (±0.3 kcal/mol)

1) Cmcm, 50.1 Å³ per formula unit, relative energy 0.0 kcal/mol
   Nd: 7 Au at 3.09–3.14 Å, 10 Nd at 3.83–4.68 Å
   Au: 2 Au at 3.00 Å, 7 Nd at 3.09–3.14 Å
2) Pm-3m, 48.4 Å³ per formula unit, relative energy 1.7 kcal/mol
   Nd: 8 Au at 3.16 Å, 6 Nd at 3.65 Å
   Au: 8 Nd at 3.16 Å
3) Pnma, 50.1 Å³ per formula unit, relative energy 0.0 kcal/mol
   Nd: 7 Au at 3.07–3.12 Å, 10 Nd at 3.84–4.72 Å
   Au: 2 Au at 3.00 Å, 7 Nd at 3.07–3.12 Å


Polymorphs of NdB2C2 (±3 kJ/mol)

1) P4_2/mmc, 54.4 Å³ per formula unit, relative energy 74.5 kJ/mol; a = 3.806 Å, c = 7.512 Å
   Nd (0.500, 0.500, 0.750): 8 C at 2.77 Å, 8 B at 2.80 Å, 6 Nd at 3.76–3.81 Å
   B (0.716, 0.000, 0.000): 2 C at 1.61 Å, 1 B at 1.64 Å, 4 Nd at 2.80 Å
   C (0.000, 0.687, 0.000): 1 C at 1.42 Å, 2 B at 1.61 Å, 4 Nd at 2.77 Å

2) P4/mbm, 53.8 Å³ per formula unit, relative energy 0.0 kJ/mol; a = 5.361 Å, c = 3.744 Å
   Nd (0.000, 0.000, 0.000): 8 C at 2.75 Å, 8 B at 2.80 Å, 6 Nd at 3.74–3.79 Å
   B (0.362, 0.862, 0.500): 3 C at 1.52–1.61 Å, 4 Nd at 2.80 Å
   C (0.661, 0.839, 0.500): 3 B at 1.52–1.61 Å, 4 Nd at 2.75 Å


Polymorphs of NdCo3Ga2 (±7 meV/atom)

A) P6/mmm, 91.0 Å³ per formula unit, energy above the lowest 0 meV/atom; a = 9.030 Å, c = 3.864 Å
   Nd (0.000, 0.000, 0.000): 6 Co at 2.85 Å, 12 Ga at 3.43 Å, 2 Nd at 3.86 Å
   Nd (0.667, 0.333, 0.500): 12 Co at 3.06–3.24 Å, 6 Ga at 3.10 Å, 2 Nd at 3.86 Å
   Ga (0.686, 0.686, 0.500): 6 Co at 2.43–2.56 Å, 2 Ga at 2.84 Å, 4 Nd at 3.10–3.43 Å
   Co (0.500, 0.500, 0.000): 4 Co at 2.50 Å, 4 Ga at 2.56 Å, 4 Nd at 3.24 Å
   Co (0.818, 0.182, 0.000): 4 Ga at 2.43 Å, 4 Co at 2.50–2.85 Å, 3 Nd at 2.85–3.06 Å

B) P6/mmm, 92.1 Å³ per formula unit, energy above the lowest 18 meV/atom; a = 8.917 Å, c = 4.014 Å
   Nd (0.667, 0.333, 0.000): 12 Co at 2.92–3.26 Å, 6 Ga at 3.19 Å, 2 Nd at 4.01 Å
   Nd (0.000, 0.000, 0.000): 6 Co at 3.09 Å, 12 Ga at 3.34 Å, 2 Nd at 4.01 Å
   Ga (0.827, 0.654, 0.500): 6 Co at 2.53 Å, 2 Ga at 2.67 Å, 4 Nd at 3.19–3.34 Å
   Co (0.000, 0.654, 0.000): 5 Co at 2.43–3.09 Å, 4 Ga at 2.53 Å, 3 Nd at 2.92–3.09 Å
   Co (0.500, 0.000, 0.500): 4 Co at 2.43 Å, 4 Ga at 2.53 Å, 4 Nd at 3.26 Å